## Crystal structure (calculated, from a machine-learned potential, ±0.03 eV/atom)

### MgCr2W2O8
Space group P1 (No. 1), 13 atoms in the conventional cell
Cell: a = 5.357 Å, b = 5.772 Å, c = 5.947 Å, α = 116.74 °, β = 103.43 °, γ = 92.06 °
Mg ×1 at 0.2953 0.5974 0.6921
Cr ×1 at 0.5617 0.2254 0.4541
Cr ×1 at 0.5690 0.7123 0.4176
W ×1 at 0.9800 0.2304 0.0026
W ×1 at 0.9850 0.7905 0.0382
O ×1 at 0.8322 0.5687 0.1676
O ×1 at 0.1307 0.4494 0.8638
O ×1 at 0.1566 0.9201 0.8382
O ×1 at 0.8100 0.0962 0.1971
O ×1 at 0.3017 0.8987 0.2913
O ×1 at 0.6818 0.6139 0.7154
O ×1 at 0.7208 0.0826 0.6912
O ×1 at 0.2945 0.3978 0.3093
Volume 157.6 Å³ per formula unit, formation energy -2.055 eV/atom

---

## Crystal structures (±1.2 kcal/mol per atom)

### MgCr2W2O8
Space group C2/m (No. 12), 26 atoms in the conventional cell
Cell: a = 9.572 Å, b = 5.630 Å, c = 4.939 Å, β = 92.25 °
Mg ×2 at 0.5000 0.0000 0.0000; neighbours 6 O at 1.90–2.06 Å
Cr ×4 at 0.7631 0.0000 0.0024; neighbours 6 O at 1.89–2.21 Å
W ×4 at 0.5000 0.2833 0.5000; neighbours 6 O at 1.99–2.12 Å, 1 W at 2.44 Å
O ×4 at 0.3883 0.0000 0.6723; neighbours 1 Mg at 1.90 Å, 2 W at 2.12 Å, 1 Cr at 2.21 Å
O ×4 at 0.1257 0.0000 0.3062; neighbours 1 Cr at 1.89 Å, 2 W at 1.99 Å
O ×8 at 0.3698 0.7562 0.1709; neighbours 2 Cr at 1.94–2.04 Å, 1 W at 2.02 Å, 1 Mg at 2.06 Å
Volume 133.0 Å³ per formula unit, formation energy -655 kcal/mol

---

### Mg6YCrO8
Space group P4/mmm (No. 123), 16 atoms in the conventional cell
Cell: a = 4.331 Å, c = 8.862 Å
Y ×1 at 0.0000 0.0000 0.0000; neighbours 6 O at 2.17–2.32 Å
Mg ×1 at 0.0000 0.0000 0.5000; neighbours 6 O at 2.11–2.17 Å
Mg ×1 at 0.5000 0.5000 0.5000; neighbours 6 O at 2.02–2.17 Å
Mg ×4 at 0.0000 0.5000 0.2664; neighbours 6 O at 2.07–2.36 Å
Cr ×1 at 0.5000 0.5000 0.0000; neighbours 6 O at 2.17–2.42 Å
O ×2 at 0.0000 0.0000 0.2615; neighbours 5 Mg at 2.11–2.17 Å, 1 Y at 2.32 Å
O ×2 at 0.5000 0.5000 0.2726; neighbours 5 Mg at 2.02–2.17 Å, 1 Cr at 2.42 Å
O ×2 at 0.0000 0.5000 0.0000; neighbours 2 Cr at 2.17 Å, 2 Y at 2.17 Å, 2 Mg at 2.36 Å
O ×2 at 0.0000 0.5000 0.5000; neighbours 6 Mg at 2.07–2.17 Å
Volume 166.2 Å³ per formula unit, formation energy -1041 kcal/mol

---

### MgY2Cr3O9
Space group Imm2 (No. 44), 30 atoms in the conventional cell
Cell: a = 3.545 Å, b = 3.894 Å, c = 30.106 Å
Y ×2 at 0.0000 0.0000 0.8109; neighbours 6 O at 2.19–2.35 Å
Y ×2 at 0.0000 0.0000 0.0548; neighbours 6 O at 2.19–2.30 Å
Mg ×2 at 0.0000 0.5000 0.2044; neighbours 5 O at 1.93–2.05 Å
Cr ×2 at 0.5000 0.0000 0.1604; neighbours 5 O at 1.83–1.99 Å
Cr ×2 at 0.5000 0.5000 0.9918; neighbours 5 O at 1.78–1.99 Å
Cr ×2 at 0.5000 0.5000 0.8753; neighbours 5 O at 1.73–1.99 Å
O ×2 at 0.5000 0.0000 0.7684; neighbours 1 Mg at 1.93 Å, 2 Y at 2.19 Å
O ×2 at 0.5000 0.0000 0.0997; neighbours 1 Cr at 1.83 Å, 2 Y at 2.23 Å
O ×2 at 0.5000 0.5000 0.9327; neighbours 2 Cr at 1.73–1.78 Å
O ×2 at 0.0000 0.0000 0.1829; neighbours 2 Cr at 1.90 Å, 2 Mg at 2.05 Å
O ×2 at 0.0000 0.5000 0.0213; neighbours 2 Cr at 1.98 Å, 2 Y at 2.19 Å
O ×2 at 0.0000 0.5000 0.8474; neighbours 2 Cr at 1.96 Å, 2 Y at 2.24 Å
O ×2 at 0.5000 0.5000 0.1736; neighbours 2 Cr at 1.99 Å, 2 Mg at 2.00 Å
O ×2 at 0.5000 0.0000 0.0061; neighbours 2 Cr at 1.99 Å, 2 Y at 2.30 Å
O ×2 at 0.5000 0.0000 0.8623; neighbours 2 Cr at 1.99 Å, 2 Y at 2.35 Å
Volume 207.8 Å³ per formula unit, formation energy -925 kcal/mol

---

### MgY2Cr2O8
Space group C2 (No. 5), 26 atoms in the conventional cell
Cell: a = 6.304 Å, b = 10.128 Å, c = 6.111 Å, β = 120.96 °
Y ×2 at 0.5000 0.3770 0.5000; neighbours 8 O at 2.31–2.47 Å
Y ×2 at 0.5000 0.5970 0.0000; neighbours 8 O at 2.23–2.50 Å
Mg ×2 at 0.5000 0.8850 0.0000; neighbours 4 O at 1.95 Å
Cr ×2 at 0.5000 0.1498 0.0000; neighbours 4 O at 1.73–1.84 Å
Cr ×2 at 0.5000 0.8704 0.5000; neighbours 4 O at 1.75–1.78 Å
O ×4 at 0.7723 0.9616 0.6749; neighbours 1 Cr at 1.75 Å, 2 Y at 2.23–2.35 Å
O ×4 at 0.6166 0.2335 0.8378; neighbours 1 Cr at 1.73 Å, 2 Y at 2.31–2.50 Å
O ×4 at 0.7463 0.0262 0.1603; neighbours 1 Cr at 1.84 Å, 1 Mg at 1.96 Å, 2 Y at 2.38–2.40 Å
O ×4 at 0.5809 0.7816 0.3021; neighbours 1 Cr at 1.78 Å, 1 Mg at 1.95 Å, 2 Y at 2.47–2.49 Å
Volume 167.3 Å³ per formula unit, formation energy -851 kcal/mol

---

### Mg14ZnCrO16
Space group Pmmm (No. 47), 32 atoms in the conventional cell
Cell: a = 4.194 Å, b = 8.352 Å, c = 8.487 Å
Mg ×1 at 0.0000 0.0000 0.5000; neighbours 6 O at 2.08 Å
Mg ×1 at 0.0000 0.5000 0.0000; neighbours 6 O at 2.02–2.10 Å
Mg ×2 at 0.5000 0.0000 0.2501; neighbours 6 O at 2.09–2.12 Å
Mg ×2 at 0.5000 0.5000 0.2463; neighbours 6 O at 2.09–2.15 Å
Mg ×2 at 0.5000 0.2498 0.0000; neighbours 6 O at 2.09–2.12 Å
Mg ×2 at 0.5000 0.2494 0.5000; neighbours 6 O at 2.08–2.12 Å
Mg ×4 at 0.0000 0.2505 0.2480; neighbours 6 O at 2.09–2.14 Å
Zn ×1 at 0.0000 0.0000 0.0000; neighbours 6 O at 2.08–2.16 Å
Cr ×1 at 0.0000 0.5000 0.5000; neighbours 6 O at 2.08–2.23 Å
O ×2 at 0.0000 0.2495 0.0000; neighbours 1 Zn at 2.08 Å, 5 Mg at 2.09 Å
O ×2 at 0.0000 0.2510 0.5000; neighbours 1 Cr at 2.08 Å, 5 Mg at 2.10–2.14 Å
O ×4 at 0.5000 0.2499 0.2503; neighbours 6 Mg at 2.09–2.12 Å
O ×1 at 0.5000 0.0000 0.0000; neighbours 4 Mg at 2.09–2.12 Å, 2 Zn at 2.10 Å
O ×1 at 0.5000 0.0000 0.5000; neighbours 6 Mg at 2.08–2.12 Å
O ×1 at 0.5000 0.5000 0.0000; neighbours 6 Mg at 2.09 Å
O ×1 at 0.5000 0.5000 0.5000; neighbours 4 Mg at 2.09–2.15 Å, 2 Cr at 2.10 Å
O ×2 at 0.0000 0.0000 0.2547; neighbours 5 Mg at 2.08 Å, 1 Zn at 2.16 Å
O ×2 at 0.0000 0.5000 0.2376; neighbours 5 Mg at 2.02–2.10 Å, 1 Cr at 2.23 Å
Volume 297.3 Å³ per formula unit, formation energy -2169 kcal/mol

---

### Mg6ZnCrO8
Space group P4/mmm (No. 123), 16 atoms in the conventional cell
Cell: a = 4.191 Å, c = 8.590 Å
Mg ×1 at 0.0000 0.0000 0.0000; neighbours 6 O at 2.10–2.15 Å
Mg ×1 at 0.0000 0.0000 0.5000; neighbours 6 O at 2.10–2.14 Å
Mg ×4 at 0.0000 0.5000 0.7544; neighbours 6 O at 2.10–2.19 Å
Zn ×1 at 0.5000 0.5000 0.0000; neighbours 6 O at 2.07–2.10 Å
Cr ×1 at 0.5000 0.5000 0.5000; neighbours 6 O at 2.10–2.22 Å
O ×2 at 0.5000 0.5000 0.7585; neighbours 1 Zn at 2.07 Å, 4 Mg at 2.10 Å, 1 Cr at 2.22 Å
O ×2 at 0.0000 0.0000 0.7493; neighbours 6 Mg at 2.10–2.15 Å
O ×2 at 0.0000 0.5000 0.0000; neighbours 2 Zn at 2.10 Å, 4 Mg at 2.10 Å
O ×2 at 0.0000 0.5000 0.5000; neighbours 2 Cr at 2.10 Å, 4 Mg at 2.10–2.19 Å
Volume 150.9 Å³ per formula unit, formation energy -1015 kcal/mol

---

### MgZn2Cr2O8
Space group P1 (No. 1), 13 atoms in the conventional cell
Cell: a = 5.127 Å, b = 5.327 Å, c = 6.067 Å, α = 86.92 °, β = 69.14 °, γ = 77.29 °
Mg ×1 at 0.9721 0.2821 0.8376; neighbours 6 O at 2.03–2.17 Å
Zn ×1 at 0.9680 0.7953 0.1257; neighbours 6 O at 2.02–2.25 Å
Zn ×1 at 0.3076 0.7055 0.5114; neighbours 4 O at 1.91–2.02 Å
Cr ×1 at 0.3249 0.2258 0.2384; neighbours 4 O at 1.68–1.73 Å
Cr ×1 at 0.6215 0.8740 0.7254; neighbours 4 O at 1.62–1.83 Å
O ×1 at 0.7125 0.1496 0.6788; neighbours 1 Cr at 1.62 Å, 1 Mg at 2.14 Å
O ×1 at 0.6848 0.1551 0.1324; neighbours 1 Cr at 1.68 Å, 1 Mg at 2.06 Å, 1 Zn at 2.13 Å
O ×1 at 0.7080 0.7255 0.4506; neighbours 1 Cr at 1.75 Å, 2 Zn at 1.98–2.02 Å
O ×1 at 0.1670 0.4072 0.0653; neighbours 1 Cr at 1.69 Å, 1 Zn at 2.08 Å, 1 Mg at 2.17 Å
O ×1 at 0.7655 0.6656 0.8912; neighbours 1 Cr at 1.68 Å, 1 Mg at 2.07 Å, 1 Zn at 2.25 Å
O ×1 at 0.2155 0.3774 0.5123; neighbours 1 Cr at 1.73 Å, 1 Zn at 1.91 Å, 1 Mg at 2.03 Å
O ×1 at 0.2166 0.9370 0.2764; neighbours 1 Cr at 1.73 Å, 2 Zn at 1.95–2.09 Å
O ×1 at 0.2360 0.9125 0.8046; neighbours 1 Cr at 1.83 Å, 2 Zn at 2.02–2.10 Å, 1 Mg at 2.10 Å
Volume 151.0 Å³ per formula unit, formation energy -579 kcal/mol

---

### RbMg6Cr
Space group Cmmm (No. 65), 32 atoms in the conventional cell
Cell: a = 15.933 Å, b = 15.967 Å, c = 3.274 Å
Rb ×4 at 0.7491 0.0000 0.5000; neighbours 2 Rb at 3.27 Å, 12 Mg at 3.69–4.00 Å
Mg ×4 at 0.2500 0.7500 0.5000; neighbours 10 Mg at 3.27–3.30 Å, 2 Rb at 3.99 Å
Mg ×2 at 0.5000 0.0000 0.5000; neighbours 10 Mg at 3.27–3.30 Å, 2 Rb at 3.97 Å
Mg ×8 at 0.1022 0.8523 0.0000; neighbours 2 Cr at 2.83 Å, 8 Mg at 3.26–3.30 Å, 2 Rb at 3.72 Å
Mg ×8 at 0.3971 0.1469 0.0000; neighbours 2 Cr at 2.84 Å, 8 Mg at 3.27–3.30 Å, 2 Rb at 3.69 Å
Mg ×2 at 0.0000 0.0000 0.5000; neighbours 10 Mg at 3.27–3.30 Å, 2 Rb at 4.00 Å
Cr ×4 at 0.9996 0.7503 0.4994; neighbours 8 Mg at 2.82–2.85 Å, 2 Cr at 3.27 Å
Volume 208.3 Å³ per formula unit, formation energy 48 kcal/mol